Chlorides of Pt (calculated, from a machine-learned potential, ±3 kJ/mol per atom of the compound)

compound,Cl per Pt,formation energy per Pt (kJ/mol),formation energy per Cl (kJ/mol)
PtCl2,2.00,-132,-66
PtCl3,3.00,-191,-64

2 PtCl2 + Cl2 -> 2 PtCl3: -117 ± 15 kJ/mol, or -58 per Cl

Fluorides of Pt (±0.03 eV per atom of the compound)

| compound | F per Pt | formation energy per Pt (eV) | formation energy per F (eV) |
| --- | --- | --- | --- |
| PtF4 | 4.00 | -6.27 | -1.57 |
| PtF5 | 5.00 | -6.29 | -1.26 |
| PtF6 | 6.00 | -6.36 | -1.06 |

2 PtF4 + F2 -> 2 PtF5: -0.05 ± 0.2 eV, or -0.03 per F
2 PtF5 + F2 → 2 PtF6: -0.14 ± 0.3 eV, or -0.07 per F